Relaxed crystal structure (calculated, machine-learned potential, ±0.7 kcal/mol per atom)

SrHgO3
Space group Pm-3m (No. 221), 5 atoms in the conventional cell
Cell: a = 4.141 Å
Sr ×1 at 0.0000 0.0000 0.0000; neighbours 12 O at 2.93 Å
Hg ×1 at 0.5000 0.5000 0.5000; neighbours 6 O at 2.07 Å
O ×3 at 0.5000 0.5000 0.0000; neighbours 2 Hg at 2.07 Å, 4 Sr at 2.93 Å
Volume 71.0 Å³ per formula unit, formation energy -131 kcal/mol


Relaxed crystal structures (±5 kJ/mol per atom)

ZnH8N2O10
Space group P2_1/c (No. 14), 84 atoms in the conventional cell
Cell: a = 5.230 Å, b = 27.101 Å, c = 5.939 Å, β = 119.72 °
Zn ×4 at 0.8001 0.3745 0.2648; neighbours 6 O at 2.04–2.13 Å
H ×4 at 0.3129 0.3307 0.4017; neighbours 1 O at 0.97 Å
H ×4 at 0.0819 0.2880 0.3070; neighbours 1 O at 0.97 Å
H ×4 at 0.7909 0.4421 0.9225; neighbours 1 O at 0.98 Å
H ×4 at 0.0840 0.4136 0.0619; neighbours 1 O at 0.98 Å
H ×4 at 0.2508 0.3919 0.7173; neighbours 1 O at 0.97 Å
H ×4 at 0.1781 0.4458 0.6001; neighbours 1 O at 0.97 Å
H ×4 at 0.8397 0.3186 0.6365; neighbours 1 O at 0.98 Å
H ×4 at 0.7490 0.3699 0.6876; neighbours 1 O at 0.98 Å
N ×4 at 0.3763 0.2942 0.9744; neighbours 3 O at 1.22–1.28 Å
N ×4 at 0.4994 0.4727 0.2342; neighbours 3 O at 1.23–1.29 Å
O ×4 at 0.1036 0.3235 0.2965; neighbours 2 H at 0.97 Å, 1 Zn at 2.04 Å
O ×4 at 0.8699 0.4089 0.9775; neighbours 2 H at 0.98 Å, 1 Zn at 2.13 Å
O ×4 at 0.1604 0.4108 0.5580; neighbours 2 H at 0.97 Å, 1 Zn at 2.07 Å
O ×4 at 0.7058 0.3463 0.5488; neighbours 2 H at 0.98 Å, 1 Zn at 2.12 Å
O ×4 at 0.5621 0.2681 0.1443; neighbours 1 N at 1.22 Å
O ×4 at 0.1309 0.2780 0.8092; neighbours 1 N at 1.25 Å
O ×4 at 0.4298 0.3401 0.9622; neighbours 1 N at 1.28 Å, 1 Zn at 2.10 Å
O ×4 at 0.2968 0.4971 0.2266; neighbours 1 N at 1.23 Å
O ×4 at 0.7353 0.4909 0.2760; neighbours 1 N at 1.23 Å
O ×4 at 0.4603 0.4260 0.1933; neighbours 1 N at 1.29 Å, 1 Zn at 2.13 Å
Volume 182.8 Å³ per formula unit, formation energy −1869 kJ/mol

ZnS
Space group F-43m (No. 216), 8 atoms in the conventional cell
Cell: a = 5.397 Å
Zn ×4 at 0.7500 0.2500 0.7500; neighbours 4 S at 2.34 Å
S ×4 at 0.0000 0.0000 0.0000; neighbours 4 Zn at 2.34 Å
Volume 39.3 Å³ per formula unit, formation energy −202 kJ/mol

Fe4P6N12S
Space group P1 (No. 1), 23 atoms in the conventional cell
Cell: a = 6.455 Å, b = 6.462 Å, c = 6.961 Å, α = 103.10 °, β = 111.24 °, γ = 111.10 °
Fe ×1 at 0.7755 0.0180 0.0059; neighbours 3 N at 1.81–1.94 Å, 3 Fe at 2.16–2.63 Å, 2 P at 2.28–2.57 Å
Fe ×1 at 0.1754 0.2332 0.2507; neighbours 3 N at 1.89–2.01 Å, 2 Fe at 2.16–2.63 Å, 3 P at 2.34–2.39 Å
Fe ×1 at 0.0156 0.7789 0.0006; neighbours 3 N at 1.84–1.98 Å, 3 Fe at 2.17–2.63 Å, 1 P at 2.25 Å
Fe ×1 at 0.9715 0.9265 0.7466; neighbours 3 N at 1.93–2.02 Å, 2 Fe at 2.17–2.63 Å, 2 P at 2.33–2.39 Å
P ×1 at 0.3509 0.8800 0.8708; neighbours 3 N at 1.70–1.81 Å, 1 S at 2.18 Å, 1 Fe at 2.28 Å
P ×1 at 0.5918 0.5452 0.5065; neighbours 3 N at 1.67–1.78 Å, 2 Fe at 2.34–2.39 Å
P ×1 at 0.0227 0.4744 0.1044; neighbours 3 N at 1.66–1.80 Å, 3 Fe at 2.25–2.57 Å
P ×1 at 0.0397 0.0860 0.4936; neighbours 3 N at 1.67–1.74 Å, 2 Fe at 2.33–2.39 Å
P ×1 at 0.5206 0.0216 0.4991; neighbours 4 N at 1.61–1.67 Å
P ×1 at 0.4918 0.4809 0.0027; neighbours 4 N at 1.64 Å
S ×1 at 0.0979 0.5929 0.5295; neighbours 2 N at 1.64–1.78 Å, 1 P at 2.18 Å
N ×1 at 0.5975 0.1202 0.1147; neighbours 1 P at 1.70 Å, 1 Fe at 1.81 Å
N ×1 at 0.5259 0.9926 0.7317; neighbours 2 P at 1.66–1.81 Å, 1 Fe at 1.93 Å
N ×1 at 0.5002 0.7182 0.9513; neighbours 2 P at 1.64–1.71 Å, 1 Fe at 1.94 Å
N ×1 at 0.3080 0.5156 0.5094; neighbours 1 S at 1.64 Å, 1 P at 1.78 Å, 1 Fe at 1.89 Å
N ×1 at 0.4931 0.2577 0.4791; neighbours 2 P at 1.63–1.67 Å, 1 Fe at 2.01 Å
N ×1 at 0.4525 0.4680 0.2221; neighbours 2 P at 1.65–1.71 Å, 1 Fe at 2.00 Å
N ×1 at 0.0185 0.4993 0.8714; neighbours 1 P at 1.66 Å, 1 Fe at 1.84 Å
N ×1 at 0.2544 0.7907 0.2719; neighbours 2 P at 1.67–1.80 Å, 1 Fe at 1.92 Å
N ×1 at 0.7784 0.5331 0.0542; neighbours 2 P at 1.64–1.69 Å, 1 Fe at 1.98 Å
N ×1 at 0.9934 0.8046 0.4794; neighbours 1 P at 1.71 Å, 1 S at 1.78 Å, 1 Fe at 1.93 Å
N ×1 at 0.7808 0.0294 0.5204; neighbours 2 P at 1.61–1.67 Å, 1 Fe at 2.02 Å
N ×1 at 0.2438 0.2330 0.7841; neighbours 2 P at 1.65–1.74 Å, 1 Fe at 2.00 Å
Volume 230.2 Å³ per formula unit, formation energy 1467 kJ/mol

Cs2MnCl4O2
Space group P-1 (No. 2), 9 atoms in the conventional cell
Cell: a = 5.838 Å, b = 6.895 Å, c = 6.953 Å, α = 119.65 °, β = 99.12 °, γ = 91.07 °
Cs ×2 at 0.7722 0.1595 0.3099; neighbours 3 O at 3.28–3.66 Å, 8 Cl at 3.46–3.53 Å
Mn ×1 at 0.0000 0.5000 0.0000; neighbours 2 O at 1.67 Å, 4 Cl at 2.32 Å
Cl ×2 at 0.2403 0.8387 0.1934; neighbours 1 Mn at 2.32 Å, 4 Cs at 3.46–3.52 Å
Cl ×2 at 0.7493 0.6417 0.8175; neighbours 1 Mn at 2.32 Å, 4 Cs at 3.48–3.53 Å
O ×2 at 0.1472 0.4050 0.7896; neighbours 1 Mn at 1.67 Å, 3 Cs at 3.28–3.66 Å
Volume 238.6 Å³ per formula unit, formation energy −1258 kJ/mol

SrPb2I6O7
Space group P1 (No. 1), 32 atoms in the conventional cell
Cell: a = 8.736 Å, b = 10.319 Å, c = 10.636 Å, α = 102.37 °, β = 111.64 °, γ = 96.30 °
Sr ×1 at 0.7396 0.4802 0.2428; neighbours 7 O at 2.47–2.82 Å, 1 I at 3.90 Å
Sr ×1 at 0.9683 0.9029 0.0122; neighbours 5 O at 2.40–2.86 Å, 1 I at 3.26 Å
Pb ×1 at 0.6381 0.8320 0.3298; neighbours 2 O at 2.15–2.44 Å, 2 I at 3.08–3.28 Å
Pb ×1 at 0.5110 0.3328 0.7604; neighbours 3 O at 2.32–2.66 Å, 2 I at 3.06–3.76 Å
Pb ×1 at 0.5116 0.7461 0.7492; neighbours 3 O at 2.33–2.48 Å, 2 I at 3.05–3.57 Å
Pb ×1 at 0.7338 0.2202 0.4132; neighbours 3 O at 2.16–2.36 Å, 1 I at 3.59 Å
I ×1 at 0.1080 0.4739 0.5872; neighbours 2 O at 2.17 Å, 1 I at 3.23 Å
I ×1 at 0.6968 0.0412 0.6969; neighbours 1 O at 1.97 Å
I ×1 at 0.4435 0.5861 0.9640; neighbours 2 O at 2.05–2.36 Å
I ×1 at 0.3528 0.0726 0.3940; neighbours 1 O at 1.99 Å
I ×1 at 0.0959 0.7484 0.3665; neighbours 3 O at 1.79–1.81 Å
I ×1 at 0.3982 0.2209 0.0416; neighbours 2 O at 1.88–1.92 Å, 1 I at 3.28 Å
I ×1 at 0.0946 0.3166 0.1778; neighbours 2 O at 1.81–1.83 Å, 1 I at 2.95 Å
I ×1 at 0.8911 0.6134 0.7459; neighbours 2 O at 1.83–1.89 Å, 2 I at 3.02–3.23 Å
I ×1 at 0.9840 0.4254 0.9315; neighbours 2 I at 2.95–3.02 Å, 1 Pb at 3.76 Å
I ×1 at 0.4775 0.6122 0.4529; neighbours 2 Pb at 3.05–3.28 Å, 1 Sr at 3.90 Å
I ×1 at 0.1919 0.1300 0.6985; neighbours 1 Pb at 3.06 Å, 1 I at 3.28 Å
I ×1 at 0.6560 0.9611 0.0992; neighbours 3 Pb at 3.08–3.59 Å, 1 Sr at 3.26 Å
O ×1 at 0.8360 0.4358 0.4756; neighbours 1 Pb at 2.16 Å, 1 I at 2.17 Å, 1 Sr at 2.47 Å
O ×1 at 0.7586 0.8952 0.7864; neighbours 1 I at 1.97 Å, 1 Pb at 2.36 Å, 1 Sr at 2.40 Å
O ×1 at 0.5426 0.6360 0.1794; neighbours 1 I at 2.05 Å, 1 Pb at 2.15 Å, 1 Sr at 2.49 Å
O ×1 at 0.0808 0.8450 0.2418; neighbours 1 I at 1.80 Å, 1 Sr at 2.50 Å
O ×1 at 0.0317 0.5787 0.2537; neighbours 1 I at 1.79 Å, 1 Sr at 2.59 Å
O ×1 at 0.5294 0.2870 0.2407; neighbours 1 I at 1.92 Å, 1 Pb at 2.33 Å, 1 Sr at 2.55 Å
O ×1 at 0.0945 0.1439 0.0887; neighbours 1 I at 1.83 Å, 1 Sr at 2.43 Å
O ×1 at 0.7447 0.6503 0.8366; neighbours 1 I at 1.89 Å, 1 Pb at 2.33 Å, 1 Sr at 2.86 Å
O ×1 at 0.9016 0.7522 0.3911; neighbours 1 I at 1.81 Å, 1 Pb at 2.44 Å, 1 Sr at 2.82 Å
O ×1 at 0.5718 0.2968 0.9988; neighbours 1 I at 1.88 Å, 1 Pb at 2.51 Å, 1 Sr at 2.64 Å
O ×1 at 0.9136 0.2933 0.2208; neighbours 1 I at 1.81 Å, 1 Sr at 2.61 Å
O ×1 at 0.0727 0.7463 0.8707; neighbours 1 I at 1.83 Å, 1 Sr at 2.45 Å
O ×1 at 0.3758 0.5109 0.7203; neighbours 2 I at 2.18–2.36 Å, 2 Pb at 2.32–2.48 Å
O ×1 at 0.5535 0.2126 0.5317; neighbours 1 I at 1.99 Å, 2 Pb at 2.36–2.66 Å
Volume 425.8 Å³ per formula unit, formation energy −1075 kJ/mol

MgEuB5O10
Space group P2_1/c (No. 14), 68 atoms in the conventional cell
Cell: a = 8.602 Å, b = 7.559 Å, c = 12.356 Å, β = 130.96 °
Eu ×4 at 0.0510 0.1871 0.2364; neighbours 10 O at 2.29–2.92 Å
Mg ×4 at 0.4779 0.9099 0.3741; neighbours 6 O at 2.05–2.31 Å
B ×4 at 0.0917 0.8280 0.1079; neighbours 4 O at 1.46–1.48 Å
B ×4 at 0.3483 0.5790 0.2632; neighbours 4 O at 1.46–1.48 Å
B ×4 at 0.5193 0.8112 0.0870; neighbours 3 O at 1.36 Å
B ×4 at 0.2735 0.4684 0.5527; neighbours 4 O at 1.45–1.50 Å
B ×4 at 0.1552 0.5968 0.0008; neighbours 3 O at 1.34–1.39 Å
O ×4 at 0.6830 0.9145 0.1917; neighbours 2 B at 1.37–1.46 Å, 1 Eu at 2.51 Å
O ×4 at 0.3224 0.8711 0.0084; neighbours 2 B at 1.36–1.50 Å, 1 Eu at 2.63 Å
O ×4 at 0.0875 0.3954 0.4142; neighbours 2 B at 1.47–1.48 Å, 2 Eu at 2.55–2.62 Å
O ×4 at 0.2051 0.7154 0.2367; neighbours 2 B at 1.47 Å, 1 Mg at 2.31 Å, 1 Eu at 2.44 Å
O ×4 at 0.5730 0.6491 0.0723; neighbours 1 B at 1.36 Å, 2 Mg at 2.06 Å, 1 Eu at 2.47 Å
O ×4 at 0.0260 0.7751 0.4845; neighbours 2 B at 1.39–1.46 Å, 1 Eu at 2.44 Å
O ×4 at 0.5539 0.6522 0.3712; neighbours 2 B at 1.45 Å, 1 Mg at 2.06 Å
O ×4 at 0.3180 0.5349 0.1334; neighbours 2 B at 1.36–1.48 Å, 1 Mg at 2.05 Å
O ×4 at 0.1176 0.9558 0.3817; neighbours 1 B at 1.34 Å, 2 Eu at 2.29–2.36 Å
O ×4 at 0.2338 0.9745 0.1473; neighbours 2 B at 1.48 Å, 1 Mg at 2.19 Å, 1 Eu at 2.92 Å
Volume 151.7 Å³ per formula unit, formation energy −4890 kJ/mol

MgTi
Space group Amm2 (No. 38), 12 atoms in the conventional cell
Cell: a = 4.822 Å, b = 2.959 Å, c = 16.445 Å
Mg ×2 at 0.0000 0.5000 0.5017; neighbours 6 Mg at 2.96–3.32 Å, 6 Ti at 3.00–3.06 Å
Mg ×2 at 0.0000 0.5000 0.8208; neighbours 4 Ti at 2.95–3.02 Å, 8 Mg at 2.96–3.32 Å
Mg ×2 at 0.5000 0.0000 0.8947; neighbours 8 Mg at 2.96–3.08 Å, 4 Ti at 3.27 Å
Ti ×2 at 0.0000 0.0000 0.6604; neighbours 8 Ti at 2.81–2.98 Å, 4 Mg at 3.00–3.02 Å
Ti ×2 at 0.5000 0.0000 0.5721; neighbours 6 Ti at 2.80–2.96 Å, 6 Mg at 3.06–3.27 Å
Ti ×2 at 0.5000 0.5000 0.7170; neighbours 8 Ti at 2.80–2.98 Å, 4 Mg at 2.95–3.28 Å
Volume 39.1 Å³ per formula unit, formation energy 17 kJ/mol

Na3ScNbSi2PO12
Space group Cc (No. 9), 80 atoms in the conventional cell
Cell: a = 15.234 Å, b = 8.957 Å, c = 9.059 Å, β = 123.12 °
Na ×4 at 0.3361 0.5694 0.8360; neighbours 6 O at 2.31–2.67 Å
Na ×4 at 0.6896 0.3393 0.0669; neighbours 5 O at 2.28–2.50 Å
Na ×4 at 0.9783 0.6173 0.7226; neighbours 8 O at 2.39–2.91 Å
Sc ×4 at 0.9013 0.7417 0.9474; neighbours 6 O at 1.96–2.21 Å
Nb ×4 at 0.1027 0.7453 0.5589; neighbours 6 O at 1.87–2.13 Å
Si ×4 at 0.8591 0.3879 0.7601; neighbours 4 O at 1.58–1.66 Å
Si ×4 at 0.1389 0.3917 0.7348; neighbours 4 O at 1.59–1.68 Å
P ×4 at 0.0042 0.9624 0.7525; neighbours 4 O at 1.50–1.56 Å
O ×4 at 0.1319 0.5758 0.7125; neighbours 1 Si at 1.66 Å, 1 Nb at 1.94 Å, 2 Na at 2.42–2.67 Å
O ×4 at 0.8466 0.5619 0.7817; neighbours 1 Si at 1.60 Å, 1 Sc at 2.04 Å, 2 Na at 2.28–2.39 Å
O ×4 at 0.9486 0.0603 0.5922; neighbours 1 P at 1.50 Å, 1 Sc at 2.09 Å, 1 Na at 2.31 Å
O ×4 at 0.5688 0.5569 0.9246; neighbours 1 P at 1.56 Å, 1 Nb at 2.05 Å, 1 Na at 2.50 Å
O ×4 at 0.7486 0.2991 0.6973; neighbours 1 Si at 1.66 Å, 1 Nb at 1.92 Å, 1 Na at 2.40 Å
O ×4 at 0.2547 0.3407 0.8029; neighbours 1 Si at 1.59 Å, 1 Sc at 2.07 Å, 2 Na at 2.33–2.42 Å
O ×4 at 0.8906 0.3732 0.6208; neighbours 1 Si at 1.58 Å, 1 Sc at 1.96 Å, 1 Na at 2.46 Å
O ×4 at 0.1123 0.3580 0.8887; neighbours 1 Si at 1.68 Å, 1 Nb at 1.87 Å, 1 Na at 2.91 Å
O ×4 at 0.9487 0.2977 0.9412; neighbours 1 Si at 1.66 Å, 1 Nb at 2.01 Å, 2 Na at 2.45–2.50 Å
O ×4 at 0.0561 0.3166 0.5504; neighbours 1 Si at 1.59 Å, 1 Sc at 2.07 Å, 2 Na at 2.40–2.59 Å
O ×4 at 0.0846 0.8603 0.7468; neighbours 1 P at 1.55 Å, 1 Nb at 2.13 Å, 2 Na at 2.44–2.65 Å
O ×4 at 0.9249 0.8668 0.7618; neighbours 1 P at 1.52 Å, 1 Sc at 2.21 Å, 2 Na at 2.47–2.56 Å
Volume 258.8 Å³ per formula unit, formation energy −5659 kJ/mol